## Relaxed crystal structure (computed, ±1.2 kcal/mol per atom)

NaN
Space group Fddd (No. 70), 32 atoms in the conventional cell
Cell: a = 5.142 Å, b = 7.949 Å, c = 10.259 Å
Na ×16; neighbours 6 N at 2.49–2.68 Å
N ×16; neighbours 1 N at 1.29 Å, 6 Na at 2.49–2.68 Å
Volume 26.2 Å³ per formula unit, formation energy 10 kcal/mol